# Relaxed crystal structures (calculated, ±0.05 eV/atom)

### LiMn2O3
Space group P1 (No. 1), 24 atoms in the conventional cell
Cell: a = 5.133 Å, b = 5.163 Å, c = 9.914 Å, α = 94.15 °, β = 93.30 °, γ = 117.09 °
Li ×1 at 0.5872 0.4272 0.2508
Li ×1 at 0.4182 0.5704 0.7480
Li ×1 at 0.2474 0.7533 0.2474
Li ×1 at 0.7477 0.2621 0.7519
Mn ×1 at 0.0016 0.5033 0.4995
Mn ×1 at 0.4979 0.9950 0.0007
Mn ×1 at 0.9258 0.0923 0.2479
Mn ×1 at 0.0816 0.9167 0.7503
Mn ×1 at 0.8284 0.6565 0.0017
Mn ×1 at 0.6630 0.8338 0.4999
Mn ×1 at 0.3399 0.1733 0.4988
Mn ×1 at 0.1700 0.3356 1.0000
O ×1 at 0.9356 0.7981 0.3821
O ×1 at 0.7714 0.9307 0.8902
O ×1 at 0.2238 0.0304 0.1185
O ×1 at 0.0705 0.2140 0.6197
O ×1 at 0.8690 0.3922 0.1226
O ×1 at 0.3935 0.8996 0.6106
O ×1 at 0.6108 0.1069 0.3880
O ×1 at 0.0960 0.6180 0.8799
O ×1 at 0.5597 0.7262 0.1134
O ×1 at 0.7057 0.5725 0.6195
O ×1 at 0.2953 0.4330 0.3779
O ×1 at 0.4600 0.2586 0.8808
Volume 58.0 Å³ per formula unit, formation energy -2.120 eV/atom

### Li3Fe2S4
Space group Pnma (No. 62), 36 atoms in the conventional cell
Cell: a = 6.145 Å, b = 10.405 Å, c = 9.824 Å
Li ×8 at 0.9938 0.8962 0.1609
Li ×4 at 0.1111 0.7500 0.7751
Fe ×8 at 0.0405 0.8778 0.4734
S ×4 at 0.1739 0.2500 0.6602
S ×8 at 0.1646 0.4528 0.3509
S ×4 at 0.1809 0.2500 0.0448
Volume 157.0 Å³ per formula unit, formation energy -0.984 eV/atom

### LuPd2Pb
Space group Fm-3m (No. 225), 16 atoms in the conventional cell
Cell: a = 6.670 Å
Lu ×4 at 0.0000 0.0000 0.0000
Pd ×8 at 0.7500 0.2500 0.2500
Pb ×4 at 0.5000 0.0000 0.0000
Volume 74.2 Å³ per formula unit, formation energy -0.823 eV/atom

### CsRb2Bi
Space group Fm-3m (No. 225), 16 atoms in the conventional cell
Cell: a = 8.943 Å
Cs ×4 at 0.5000 0.5000 0.0000
Rb ×8 at 0.2500 0.7500 0.7500
Bi ×4 at 0.0000 0.5000 0.0000
Volume 178.8 Å³ per formula unit, formation energy -0.460 eV/atom

### Li8CrFe7P12O48
Space group P1 (No. 1), 76 atoms in the conventional cell
Cell: a = 8.462 Å, b = 8.550 Å, c = 11.953 Å, α = 89.50 °, β = 89.41 °, γ = 89.80 °
Li: neighbours 4 O at 1.82–2.05 Å
Cr: neighbours 6 O at 1.70–1.93 Å
Fe: neighbours 6 O at 1.81–2.41 Å
P: neighbours 4 O at 1.49–1.68 Å
O: neighbours 1 P at 1.49–1.68 Å, 0 to 1 Fe at 1.81–2.41 Å, 0 to 1 Li at 1.82–2.05 Å, 0 to 1 Cr at 1.70–1.93 Å
Volume 864.8 Å³ per formula unit, formation energy -2.282 eV/atom

### HfMn6Ge6
Space group P6/mmm (No. 191), 13 atoms in the conventional cell
Cell: a = 5.106 Å, c = 8.088 Å
Hf ×1 at 0.0000 0.0000 0.0000
Mn ×6 at 0.0000 0.5000 0.7508
Ge ×2 at 0.0000 0.0000 0.6605
Ge ×2 at 0.3333 0.6667 0.0000
Ge ×2 at 0.6667 0.3333 0.5000
Volume 182.6 Å³ per formula unit, formation energy -0.308 eV/atom

---

# Relaxed crystal structures (±5 kJ/mol per atom)

Li14Mn2O9
Space group P-3 (No. 147), 25 atoms in the conventional cell
Cell: a = 5.791 Å, c = 7.980 Å
Li ×2 at 0.0000 0.0000 0.7382; neighbours 4 O at 1.96–2.09 Å
Li ×6 at 0.3580 0.2943 0.0949; neighbours 4 O at 1.86–2.34 Å
Li ×6 at 0.3716 0.0611 0.4153; neighbours 4 O at 1.86–2.17 Å
Mn ×2 at 0.6667 0.3333 0.7480; neighbours 4 O at 1.97–2.01 Å
O ×1 at 0.0000 0.0000 0.0000; neighbours 8 Li at 2.06–2.09 Å
O ×2 at 0.6667 0.3333 0.9952; neighbours 6 Li at 1.86–2.34 Å, 1 Mn at 1.97 Å
O ×6 at 0.3309 0.0210 0.6584; neighbours 6 Li at 1.86–2.17 Å, 1 Mn at 2.01 Å
Volume 231.8 Å³ per formula unit, formation energy -4870 kJ/mol
Same arrangement of atoms: Na14Cd2O9, Na14Mn2O9, Li14Fe2S9

KScO2
Space group R-3m (No. 166), 12 atoms in the conventional cell
Cell: a = 3.204 Å, c = 18.236 Å
K ×3 at 0.3333 0.6667 0.6667; neighbours 6 O at 2.69 Å
Sc ×3 at 0.6667 0.3333 0.8333; neighbours 6 O at 2.14 Å
O ×6 at 0.0000 0.0000 0.7739; neighbours 3 Sc at 2.14 Å, 3 K at 2.69 Å
Volume 54.0 Å³ per formula unit, formation energy -1208 kJ/mol
Same arrangement of atoms: Sr2NCl, RbYS2, CsEuS2, KLuS2

BaNb7P6O33
Space group P1 (No. 1), 94 atoms in the conventional cell
Cell: a = 9.975 Å, b = 9.991 Å, c = 14.593 Å, α = 89.95 °, β = 89.95 °, γ = 60.08 °
Ba: neighbours 12 O at 2.78–3.18 Å
Nb: neighbours 6 O at 1.82–2.15 Å
P: neighbours 4 O at 1.50–1.56 Å
O: neighbours 1 to 2 Nb at 1.82–2.15 Å, 0 to 1 P at 1.50–1.56 Å, 0 to 1 Ba at 2.78–3.18 Å
Volume 630.3 Å³ per formula unit, formation energy -12607 kJ/mol

Ba16Nb5N19
Space group P-1 (No. 2), 80 atoms in the conventional cell
Cell: a = 10.968 Å, b = 11.401 Å, c = 14.236 Å, α = 103.77 °, β = 101.83 °, γ = 97.83 °
Ba ×2 at 0.8426 0.3345 0.9912; neighbours 7 N at 2.72–3.55 Å
Ba ×2 at 0.8999 0.8163 0.1376; neighbours 6 N at 2.77–3.19 Å
Ba ×2 at 0.0119 0.1281 0.3908; neighbours 6 N at 2.66–3.56 Å
Ba ×2 at 0.3822 0.1242 0.4643; neighbours 7 N at 2.75–3.67 Å
Ba ×2 at 0.5024 0.2315 0.9160; neighbours 5 N at 2.58–2.98 Å
Ba ×2 at 0.3427 0.9990 0.6902; neighbours 6 N at 2.70–3.07 Å
Ba ×2 at 0.1127 0.8470 0.3877; neighbours 7 N at 2.71–3.36 Å
Ba ×2 at 0.6309 0.3080 0.7158; neighbours 7 N at 2.60–3.52 Å
Ba ×2 at 0.2179 0.3810 0.3578; neighbours 6 N at 2.64–3.59 Å
Ba ×2 at 0.9175 0.5142 0.3935; neighbours 6 N at 2.66–3.64 Å
Ba ×2 at 0.3737 0.4905 0.8662; neighbours 5 N at 2.65–3.10 Å
Ba ×2 at 0.6782 0.0020 0.0095; neighbours 5 N at 2.62–2.83 Å
Ba ×2 at 0.0486 0.1533 0.1182; neighbours 6 N at 2.75–3.27 Å
Ba ×2 at 0.5339 0.7748 0.7866; neighbours 6 N at 2.78–3.57 Å
Ba ×2 at 0.4367 0.4742 0.6132; neighbours 6 N at 2.58–3.48 Å
Ba ×2 at 0.0437 0.5449 0.1937; neighbours 6 N at 2.70–3.56 Å
Nb ×2 at 0.7936 0.2376 0.2194; neighbours 4 N at 1.93–2.03 Å
Nb ×2 at 0.3144 0.7096 0.5242; neighbours 4 N at 1.92–2.03 Å
Nb ×2 at 0.7173 0.5960 0.9175; neighbours 4 N at 1.95–1.98 Å
Nb ×2 at 0.2160 0.2444 0.6443; neighbours 4 N at 1.93–1.97 Å
Nb ×2 at 0.7697 0.0581 0.8063; neighbours 4 N at 1.95–1.97 Å
N ×2 at 0.2809 0.7200 0.6605; neighbours 2 Nb at 2.03 Å, 4 Ba at 2.87–3.48 Å
N ×2 at 0.8188 0.0702 0.1941; neighbours 1 Nb at 1.93 Å, 5 Ba at 2.63–3.12 Å
N ×2 at 0.9609 0.3377 0.2433; neighbours 1 Nb at 1.94 Å, 6 Ba at 2.72–3.56 Å
N ×2 at 0.6681 0.2479 0.1035; neighbours 1 Nb at 1.96 Å, 5 Ba at 2.83–3.02 Å
N ×2 at 0.3528 0.8714 0.5070; neighbours 1 Nb at 1.92 Å, 5 Ba at 2.70–3.39 Å
N ×2 at 0.1706 0.6143 0.4138; neighbours 1 Nb at 1.96 Å, 6 Ba at 2.74–3.64 Å
N ×2 at 0.4718 0.6503 0.5227; neighbours 1 Nb at 1.94 Å, 6 Ba at 2.58–3.59 Å
N ×2 at 0.8994 0.6081 0.9681; neighbours 1 Nb at 1.95 Å, 6 Ba at 2.72–3.56 Å
N ×2 at 0.6553 0.5733 0.7722; neighbours 1 Nb at 1.98 Å, 4 Ba at 2.64–2.90 Å
N ×2 at 0.6306 0.4489 0.9433; neighbours 1 Nb at 1.96 Å, 5 Ba at 2.58–3.26 Å
N ×2 at 0.6781 0.7510 0.9870; neighbours 1 Nb at 1.96 Å, 4 Ba at 2.64–3.06 Å
N ×2 at 0.2078 0.3175 0.5312; neighbours 1 Nb at 1.97 Å, 5 Ba at 2.66–3.21 Å
N ×2 at 0.8654 0.6564 0.2629; neighbours 1 Nb at 1.97 Å, 5 Ba at 2.70–3.13 Å
N ×2 at 0.3921 0.2539 0.7131; neighbours 1 Nb at 1.95 Å, 6 Ba at 2.60–3.47 Å
N ×2 at 0.1285 0.0749 0.5912; neighbours 1 Nb at 1.93 Å, 6 Ba at 2.70–3.67 Å
N ×2 at 0.1728 0.7783 0.2100; neighbours 1 Nb at 1.97 Å, 5 Ba at 2.62–3.08 Å
N ×2 at 0.5927 0.0282 0.8163; neighbours 1 Nb at 1.97 Å, 4 Ba at 2.78–2.88 Å
N ×2 at 0.8712 0.0650 0.9379; neighbours 1 Nb at 1.95 Å, 5 Ba at 2.62–3.19 Å
N ×2 at 0.1886 0.0717 0.2941; neighbours 1 Nb at 1.97 Å, 5 Ba at 2.66–3.38 Å
Volume 829.9 Å³ per formula unit, formation energy -3866 kJ/mol

C5H12N2
Space group P1 (No. 1), 38 atoms in the conventional cell
Cell: a = 5.578 Å, b = 7.370 Å, c = 7.796 Å, α = 90.21 °, β = 94.26 °, γ = 96.48 °
H ×1 at 0.7640 0.1697 0.6145; neighbours 1 C at 1.09 Å
H ×1 at 0.7417 0.1388 0.9164; neighbours 1 C at 1.09 Å
H ×1 at 0.7513 0.4073 0.6303; neighbours 1 C at 1.09 Å
H ×1 at 0.7367 0.3750 0.9365; neighbours 1 C at 1.09 Å
H ×1 at 0.7764 0.5963 0.1545; neighbours 1 C at 1.09 Å
H ×1 at 0.7450 0.5694 0.3763; neighbours 1 C at 1.09 Å
H ×1 at 0.8301 0.9338 0.2006; neighbours 1 C at 1.09 Å
H ×1 at 0.7952 0.8930 0.4223; neighbours 1 C at 1.09 Å
H ×1 at 0.2550 0.8605 0.3858; neighbours 1 C at 1.09 Å
H ×1 at 0.2946 0.8974 0.0931; neighbours 1 C at 1.09 Å
H ×1 at 0.2134 0.6135 0.3563; neighbours 1 C at 1.09 Å
H ×1 at 0.2658 0.6529 0.0599; neighbours 1 C at 1.09 Å
H ×1 at 0.2044 0.3750 0.8578; neighbours 1 C at 1.09 Å
H ×1 at 0.2093 0.3896 0.6258; neighbours 1 C at 1.09 Å
H ×1 at 0.2004 0.0546 0.8248; neighbours 1 C at 1.09 Å
H ×1 at 0.2254 0.0747 0.5932; neighbours 1 C at 1.09 Å
H ×1 at 0.5368 0.2693 0.4857; neighbours 1 C at 1.09 Å
H ×1 at 0.5003 0.2249 0.0197; neighbours 1 C at 1.09 Å
H ×1 at 0.5101 0.4678 0.2262; neighbours 1 C at 1.09 Å
H ×1 at 0.6003 0.0338 0.3049; neighbours 1 C at 1.09 Å
H ×1 at 0.4384 0.7170 0.5122; neighbours 1 C at 1.09 Å
H ×1 at 0.5252 0.7945 0.9918; neighbours 1 C at 1.09 Å
H ×1 at 0.4322 0.5244 0.7655; neighbours 1 C at 1.09 Å
H ×1 at 0.4390 0.9623 0.7238; neighbours 1 C at 1.09 Å
C ×1 at 0.6436 0.2758 0.6088; neighbours 3 H at 1.09 Å, 1 N at 1.49 Å
C ×1 at 0.6227 0.2461 0.9174; neighbours 3 H at 1.09 Å, 1 N at 1.49 Å
C ×1 at 0.6468 0.5842 0.2525; neighbours 3 H at 1.09 Å, 1 N at 1.49 Å
C ×1 at 0.7001 0.9156 0.2986; neighbours 3 H at 1.09 Å, 1 N at 1.49 Å
C ×1 at 0.3407 0.7342 0.3882; neighbours 3 H at 1.09 Å, 1 N at 1.49 Å
C ×1 at 0.3905 0.7765 0.0864; neighbours 3 H at 1.09 Å, 1 N at 1.49 Å
C ×1 at 0.3167 0.3953 0.7492; neighbours 3 H at 1.09 Å, 1 N at 1.49 Å
C ×1 at 0.3209 0.0703 0.7203; neighbours 3 H at 1.09 Å, 1 N at 1.49 Å
C ×1 at 0.1370 0.1820 0.1312; neighbours 2 N at 1.41 Å, 1 C at 1.74 Å
C ×1 at 0.0869 0.3011 0.3163; neighbours 2 N at 1.42 Å, 1 C at 1.74 Å
N ×1 at 0.4768 0.2468 0.7495; neighbours 4 C at 1.49 Å
N ×1 at 0.5218 0.7523 0.2566; neighbours 4 C at 1.49 Å
N ×1 at 0.2344 0.1582 0.3017; neighbours 2 C at 1.42 Å
N ×1 at 0.0922 0.3660 0.1456; neighbours 2 C at 1.41 Å
Volume 158.8 Å³ per formula unit, formation energy 148 kJ/mol

Bi14WO24
Space group P1 (No. 1), 39 atoms in the conventional cell
Cell: a = 8.708 Å, b = 8.711 Å, c = 10.546 Å, α = 114.39 °, β = 113.81 °, γ = 90.06 °
Bi ×1 at 0.9319 0.5283 0.6544; neighbours 6 O at 2.09–2.88 Å
Bi ×1 at 0.4704 0.2771 0.3383; neighbours 5 O at 2.08–2.71 Å
Bi ×1 at 0.3474 0.3426 0.6921; neighbours 8 O at 2.25–2.89 Å
Bi ×1 at 0.8706 0.0689 0.3337; neighbours 5 O at 2.07–2.81 Å
Bi ×1 at 0.4422 0.7823 0.9965; neighbours 6 O at 2.20–2.92 Å
Bi ×1 at 0.7232 0.1287 0.6520; neighbours 5 O at 2.07–2.79 Å
Bi ×1 at 0.2705 0.8723 0.3342; neighbours 5 O at 2.09–2.79 Å
Bi ×1 at 0.7846 0.5579 0.9982; neighbours 7 O at 2.22–2.86 Å
Bi ×1 at 0.1286 0.9360 0.6561; neighbours 6 O at 2.08–2.89 Å
Bi ×1 at 0.6527 0.6574 0.3093; neighbours 8 O at 2.26–2.83 Å
Bi ×1 at 0.2175 0.4429 0.0003; neighbours 6 O at 2.19–2.92 Å
Bi ×1 at 0.5236 0.7257 0.6505; neighbours 5 O at 2.07–2.75 Å
Bi ×1 at 0.0654 0.4710 0.3367; neighbours 5 O at 2.06–2.72 Å
Bi ×1 at 0.5603 0.2170 0.0030; neighbours 7 O at 2.21–2.92 Å
W ×1 at 0.9799 0.9758 0.9651; neighbours 4 O at 1.78 Å
O ×1 at 0.0202 0.8078 0.0217; neighbours 1 W at 1.78 Å, 1 Bi at 2.85 Å
O ×1 at 0.3298 0.5081 0.5005; neighbours 4 Bi at 2.07–2.89 Å
O ×1 at 0.5451 0.6051 0.8441; neighbours 4 Bi at 2.21–2.60 Å
O ×1 at 0.2446 0.5448 0.8457; neighbours 4 Bi at 2.20–2.61 Å
O ×1 at 0.0003 0.3316 0.5024; neighbours 4 Bi at 2.09–2.85 Å
O ×1 at 0.6264 0.1286 0.2413; neighbours 4 Bi at 2.12–2.92 Å
O ×1 at 0.8762 0.3759 0.7512; neighbours 4 Bi at 2.12–2.92 Å
O ×1 at 0.5089 0.1815 0.5081; neighbours 4 Bi at 2.07–2.79 Å
O ×1 at 0.6001 0.3017 0.8441; neighbours 4 Bi at 2.23–2.60 Å
O ×1 at 0.2994 0.2461 0.8429; neighbours 4 Bi at 2.19–2.57 Å
O ×1 at 0.8193 0.0025 0.4821; neighbours 4 Bi at 2.07–2.80 Å
O ×1 at 0.1830 0.0068 0.5102; neighbours 4 Bi at 2.08–2.81 Å
O ×1 at 0.6964 0.7594 0.1502; neighbours 4 Bi at 2.22–2.57 Å
O ×1 at 0.3981 0.6996 0.1535; neighbours 4 Bi at 2.21–2.54 Å
O ×1 at 0.1740 0.1146 0.0307; neighbours 1 W at 1.78 Å
O ×1 at 0.4854 0.8187 0.4799; neighbours 4 Bi at 2.09–2.79 Å
O ×1 at 0.1174 0.6280 0.2424; neighbours 4 Bi at 2.12–2.88 Å
O ×1 at 0.3730 0.8762 0.7515; neighbours 4 Bi at 2.13–2.92 Å
O ×1 at 0.8814 0.8781 0.7585; neighbours 1 W at 1.78 Å, 2 Bi at 2.88 Å
O ×1 at 0.0011 0.6684 0.4875; neighbours 4 Bi at 2.06–2.83 Å
O ×1 at 0.7562 0.4578 0.1548; neighbours 4 Bi at 2.21–2.57 Å
O ×1 at 0.4580 0.4067 0.1585; neighbours 4 Bi at 2.21–2.55 Å
O ×1 at 0.6686 0.4927 0.4860; neighbours 4 Bi at 2.08–2.75 Å
O ×1 at 0.8398 0.0938 0.0348; neighbours 1 W at 1.79 Å, 1 Bi at 2.61 Å
Volume 652.9 Å³ per formula unit, formation energy -4901 kJ/mol